Crystal structures (computed, ±3 kJ/mol per atom)

Fe3TeO8
Space group Cc (No. 9), 48 atoms in the conventional cell
Cell: a = 5.856 Å, b = 10.304 Å, c = 9.046 Å, β = 90.92 °
Fe ×4 at 0.4976 0.3327 0.7896; neighbours 6 O at 1.96–2.05 Å
Fe ×4 at 0.7465 0.0849 0.7952; neighbours 6 O at 1.79–2.08 Å
Fe ×4 at 0.2507 0.0840 0.7910; neighbours 6 O at 1.95–2.05 Å
Te ×4 at 0.4998 0.1665 0.5142; neighbours 6 O at 1.90–1.95 Å
O ×4 at 0.4985 0.3240 0.4003; neighbours 1 Te at 1.92 Å, 2 Fe at 1.98–2.03 Å
O ×4 at 0.7193 0.2410 0.6511; neighbours 1 Te at 1.93 Å, 2 Fe at 2.05–2.08 Å
O ×4 at 0.5225 0.1606 0.8954; neighbours 3 Fe at 1.79–2.02 Å
O ×4 at 0.9799 0.0056 0.7011; neighbours 3 Fe at 1.82–1.96 Å
O ×4 at 0.7352 0.0901 0.4001; neighbours 1 Te at 1.91 Å, 2 Fe at 2.01–2.04 Å
O ×4 at 0.2814 0.2364 0.6512; neighbours 1 Te at 1.93 Å, 2 Fe at 2.03 Å
O ×4 at 0.5054 0.0226 0.6540; neighbours 1 Te at 1.95 Å, 2 Fe at 1.99–2.05 Å
O ×4 at 0.2634 0.0867 0.3996; neighbours 1 Te at 1.90 Å, 2 Fe at 2.01 Å
Volume 136.4 Å³ per formula unit, formation energy -1523 kJ/mol

Cs4In2S5
Space group P-1 (No. 2), 22 atoms in the conventional cell
Cell: a = 7.731 Å, b = 9.649 Å, c = 11.076 Å, α = 73.05 °, β = 69.90 °, γ = 84.54 °
Cs ×2 at 0.5069 0.7880 0.9118; neighbours 6 S at 3.31–3.74 Å
Cs ×2 at 0.5402 0.1839 0.5485; neighbours 7 S at 3.44–4.01 Å
Cs ×2 at 0.1254 0.1780 0.9058; neighbours 7 S at 3.38–3.96 Å
Cs ×2 at 0.7664 0.4742 0.6592; neighbours 6 S at 3.45–3.95 Å
In ×2 at 0.0313 0.0036 0.3415; neighbours 4 S at 2.40–2.50 Å
In ×2 at 0.8797 0.4099 0.1676; neighbours 4 S at 2.38–2.52 Å
S ×2 at 0.8327 0.8499 0.5615; neighbours 2 In at 2.49 Å, 4 Cs at 3.50–3.75 Å
S ×2 at 0.8160 0.1440 0.2304; neighbours 2 In at 2.48–2.50 Å, 5 Cs at 3.31–4.01 Å
S ×2 at 0.2057 0.4890 0.0413; neighbours 2 In at 2.49–2.52 Å, 5 Cs at 3.35–3.96 Å
S ×2 at 0.7226 0.5167 0.3445; neighbours 1 In at 2.38 Å, 6 Cs at 3.38–3.95 Å
S ×2 at 0.2532 0.8932 0.1857; neighbours 1 In at 2.40 Å, 6 Cs at 3.38–3.84 Å
Volume 371.1 Å³ per formula unit, formation energy -1344 kJ/mol